Relaxed crystal structures (computed, from a machine-learned potential, ±0.05 eV per atom)

H2BO2
Space group P2_1/c (No. 14), 40 atoms in the conventional cell
Cell: a = 7.405 Å, b = 7.647 Å, c = 6.892 Å, β = 115.38 °
B ×4 at 0.5806 0.5763 0.5842; neighbours 2 O at 1.37 Å, 1 B at 1.72 Å
B ×4 at 0.0764 0.5824 0.5751; neighbours 2 O at 1.36 Å, 1 B at 1.71 Å
H ×4 at 0.2939 0.4366 0.7979; neighbours 1 O at 0.98 Å
H ×4 at 0.4362 0.7962 0.4399; neighbours 1 O at 0.97 Å
H ×4 at 0.8337 0.6179 0.8407; neighbours 1 O at 0.98 Å
H ×4 at 0.1206 0.8368 0.6132; neighbours 1 O at 0.98 Å
O ×4 at 0.5554 0.7533 0.5608; neighbours 1 H at 0.97 Å, 1 B at 1.37 Å
O ×4 at 0.7508 0.5214 0.7543; neighbours 1 H at 0.98 Å, 1 B at 1.37 Å
O ×4 at 0.2539 0.5568 0.7517; neighbours 1 H at 0.98 Å, 1 B at 1.37 Å
O ×4 at 0.0233 0.7522 0.5184; neighbours 1 H at 0.98 Å, 1 B at 1.36 Å
Volume 44.1 Å³ per formula unit, formation energy -7.54 eV per formula unit

---

RbNa2BO3
Space group Pmmn (No. 59), 14 atoms in the conventional cell, origin choice 2
Cell: a = 5.640 Å, b = 6.069 Å, c = 5.515 Å
Rb ×2 at 0.2500 0.2500 0.3914; neighbours 12 O at 2.85–3.51 Å
Na ×4 at 0.2500 0.5189 0.8663; neighbours 5 O at 2.29–2.44 Å
B ×2 at 0.2500 0.7500 0.2880; neighbours 3 O at 1.38–1.39 Å
O ×4 at 0.0392 0.7500 0.1560; neighbours 1 B at 1.39 Å, 4 Na at 2.31–2.44 Å, 4 Rb at 2.98–3.51 Å
O ×2 at 0.2500 0.7500 0.5375; neighbours 1 B at 1.38 Å, 2 Na at 2.29 Å, 4 Rb at 2.85–3.14 Å
Volume 94.4 Å³ per formula unit, formation energy -15.64 eV per formula unit

---

NaBaTbBiO6
Space group Pnnn (No. 48), 40 atoms in the conventional cell, origin choice 2
Cell: a = 8.324 Å, b = 8.336 Å, c = 8.350 Å
Ba ×2 at 0.7500 0.7500 0.7500; neighbours 12 O at 2.81–3.05 Å
Ba ×2 at 0.2500 0.7500 0.2500; neighbours 12 O at 2.70–3.27 Å
Na ×2 at 0.2500 0.2500 0.7500; neighbours 8 O at 2.64–2.99 Å
Na ×2 at 0.7500 0.2500 0.2500; neighbours 4 O at 2.58 Å
Tb ×4 at 0.0000 0.0000 0.0000; neighbours 6 O at 2.13–2.15 Å
Bi ×4 at 0.5000 0.5000 0.5000; neighbours 6 O at 2.08 Å
O ×8 at 0.0385 0.7462 0.9753; neighbours 1 Bi at 2.09 Å, 1 Tb at 2.15 Å, 1 Na at 2.58 Å, 2 Ba at 2.89–3.05 Å
O ×8 at 0.9758 0.0180 0.7469; neighbours 1 Bi at 2.08 Å, 1 Tb at 2.13 Å, 2 Ba at 2.70–2.92 Å, 1 Na at 2.99 Å
O ×8 at 0.7464 0.9598 0.0129; neighbours 1 Bi at 2.08 Å, 1 Tb at 2.14 Å, 1 Na at 2.64 Å, 2 Ba at 2.81–3.27 Å
Volume 144.8 Å³ per formula unit, formation energy -22.99 eV per formula unit

---

Rb8Mn5O10
Space group P2_1/c (No. 14), 184 atoms in the conventional cell
Cell: a = 12.075 Å, b = 27.242 Å, c = 12.085 Å, β = 118.27 °
Rb ×4 at 0.3734 0.9073 0.2217; neighbours 5 O at 2.77–3.13 Å
Rb ×4 at 0.2291 0.9035 0.8883; neighbours 6 O at 2.73–3.52 Å
Rb ×4 at 0.7679 0.7801 0.6000; neighbours 6 O at 2.86–3.31 Å
Rb ×4 at 0.5819 0.7858 0.2641; neighbours 6 O at 2.76–3.55 Å
Rb ×4 at 0.1499 0.8496 0.3203; neighbours 7 O at 2.83–3.67 Å
Rb ×4 at 0.3346 0.8386 0.6695; neighbours 7 O at 2.79–3.43 Å
Rb ×4 at 0.1088 0.7823 0.7637; neighbours 5 O at 2.78–3.25 Å
Rb ×4 at 0.8010 0.6534 0.6619; neighbours 7 O at 2.74–3.73 Å
Rb ×4 at 0.8978 0.9033 0.7188; neighbours 6 O at 2.80–3.62 Å
Rb ×4 at 0.7141 0.9086 0.3763; neighbours 6 O at 2.83–3.65 Å
Rb ×4 at 0.2442 0.7929 0.0944; neighbours 6 O at 2.69–3.44 Å
Rb ×4 at 0.6793 0.8454 0.8199; neighbours 7 O at 2.71–3.68 Å
Rb ×4 at 0.2192 0.9772 0.3672; neighbours 5 O at 2.67–3.68 Å
Rb ×4 at 0.1200 0.0259 0.7931; neighbours 6 O at 2.70–3.65 Å
Rb ×4 at 0.3012 0.0322 0.1271; neighbours 5 O at 2.86–3.04 Å
Rb ×4 at 0.3569 0.9646 0.6982; neighbours 6 O at 2.80–3.60 Å
Mn ×4 at 0.4869 0.8492 0.5004; neighbours 4 O at 1.87–1.92 Å, 2 Mn at 2.75–2.77 Å
Mn ×4 at 0.9988 0.8483 0.4886; neighbours 4 O at 1.86–1.93 Å, 2 Mn at 2.77–2.79 Å
Mn ×4 at 0.5001 0.8479 0.9784; neighbours 4 O at 1.87–1.92 Å, 2 Mn at 2.76–2.82 Å
Mn ×4 at 0.9805 0.8504 0.0069; neighbours 4 O at 1.87–1.93 Å, 2 Mn at 2.77 Å
Mn ×4 at 0.9449 0.7509 0.9488; neighbours 4 O at 2.02–2.07 Å, 2 Mn at 2.77 Å
Mn ×4 at 0.4438 0.7508 0.4469; neighbours 4 O at 2.01–2.05 Å, 2 Mn at 2.75 Å
Mn ×4 at 0.0262 0.9501 0.5173; neighbours 4 O at 2.02–2.09 Å, 2 Mn at 2.78–2.79 Å
Mn ×4 at 0.5247 0.9500 0.0213; neighbours 4 O at 2.01–2.10 Å, 2 Mn at 2.78–2.82 Å
Mn ×4 at 0.5203 0.9501 0.5264; neighbours 4 O at 2.02–2.08 Å, 2 Mn at 2.77 Å
Mn ×4 at 0.0215 0.9510 0.0283; neighbours 4 O at 2.02–2.08 Å, 2 Mn at 2.74–2.77 Å
O ×4 at 0.9520 0.8130 0.8602; neighbours 2 Mn at 1.93–2.03 Å, 5 Rb at 2.78–3.36 Å
O ×4 at 0.8434 0.8117 0.4130; neighbours 2 Mn at 1.93–2.02 Å, 4 Rb at 2.89–2.99 Å
O ×4 at 0.5353 0.7930 0.6046; neighbours 2 Mn at 1.89–2.04 Å, 4 Rb at 2.75–3.14 Å
O ×4 at 0.5204 0.8997 0.8873; neighbours 2 Mn at 1.87–2.10 Å, 6 Rb at 2.82–3.73 Å
O ×4 at 0.5268 0.0084 0.6323; neighbours 2 Mn at 2.02–2.06 Å, 6 Rb at 2.80–3.68 Å
O ×4 at 0.3746 0.9001 0.4807; neighbours 2 Mn at 1.87–2.08 Å, 5 Rb at 2.72–3.25 Å
O ×4 at 0.9590 0.7957 0.0930; neighbours 2 Mn at 1.90–2.07 Å, 6 Rb at 2.79–3.68 Å
O ×4 at 0.1046 0.7926 0.5233; neighbours 2 Mn at 1.90–2.07 Å, 4 Rb at 2.76–3.16 Å
O ×4 at 0.9598 0.8994 0.3737; neighbours 2 Mn at 1.86–2.06 Å, 4 Rb at 2.70–2.99 Å
O ×4 at 0.9413 0.9888 0.8627; neighbours 2 Mn at 2.02–2.04 Å, 4 Rb at 2.69–3.04 Å
O ×4 at 0.6382 0.0086 0.0577; neighbours 2 Mn at 2.01–2.07 Å, 4 Rb at 2.77–3.01 Å
O ×4 at 0.3537 0.8109 0.9493; neighbours 2 Mn at 1.92–2.01 Å, 5 Rb at 2.69–3.55 Å
O ×4 at 0.3915 0.8137 0.3466; neighbours 2 Mn at 1.92–2.02 Å, 4 Rb at 2.76–3.01 Å
O ×4 at 0.8927 0.9015 0.0334; neighbours 2 Mn at 1.87–2.08 Å, 5 Rb at 2.74–3.67 Å
O ×4 at 0.5316 0.8871 0.1200; neighbours 2 Mn at 1.90–2.07 Å, 5 Rb at 2.77–3.42 Å
O ×4 at 0.0890 0.8883 0.6325; neighbours 2 Mn at 1.90–2.09 Å, 5 Rb at 2.76–3.60 Å
O ×4 at 0.6345 0.8888 0.5705; neighbours 2 Mn at 1.90–2.07 Å, 4 Rb at 2.84–3.31 Å
O ×4 at 0.1286 0.0090 0.5175; neighbours 2 Mn at 2.02–2.04 Å, 6 Rb at 2.67–3.65 Å
O ×4 at 0.5771 0.7941 0.9415; neighbours 2 Mn at 1.90–2.05 Å, 5 Rb at 2.71–3.43 Å
O ×4 at 0.1235 0.8892 0.0417; neighbours 2 Mn at 1.89–2.05 Å, 5 Rb at 2.73–3.57 Å
Volume 437.7 Å³ per formula unit, formation energy -39.91 eV per formula unit

---

TaPNCl7
Space group P2_1/c (No. 14), 40 atoms in the conventional cell
Cell: a = 6.349 Å, b = 10.844 Å, c = 14.993 Å, β = 104.18 °
Ta ×4 at 0.4855 0.4144 0.8800; neighbours 1 N at 1.85 Å, 5 Cl at 2.30–2.68 Å
P ×4 at 0.8783 0.5715 0.3186; neighbours 1 N at 1.55 Å, 3 Cl at 1.96 Å
N ×4 at 0.2705 0.1159 0.2740; neighbours 1 P at 1.55 Å, 1 Ta at 1.85 Å
Cl ×4 at 0.4323 0.3895 0.1664; neighbours 1 Ta at 2.34 Å
Cl ×4 at 0.2401 0.9797 0.4610; neighbours 2 Ta at 2.48–2.68 Å
Cl ×4 at 0.7847 0.3259 0.8450; neighbours 1 Ta at 2.30 Å
Cl ×4 at 0.7124 0.5021 0.4021; neighbours 1 P at 1.97 Å
Cl ×4 at 0.4260 0.2605 0.4615; neighbours 1 Ta at 2.34 Å
Cl ×4 at 0.0585 0.7038 0.3872; neighbours 1 P at 1.96 Å
Cl ×4 at 0.9191 0.5589 0.6972; neighbours 1 P at 1.96 Å
Volume 250.2 Å³ per formula unit, formation energy -11.42 eV per formula unit

---

Nd3Tl
Space group Pm-3m (No. 221), 4 atoms in the conventional cell
Cell: a = 4.878 Å
Nd ×3 at 0.5000 0.0000 0.0000; neighbours 4 Tl at 3.45 Å, 14 Nd at 3.45–4.88 Å
Tl ×1 at 0.5000 0.5000 0.5000; neighbours 12 Nd at 3.45 Å
Volume 116.0 Å³ per formula unit, formation energy -1.40 eV per formula unit

---

MoOF4
Space group P2_1/c (No. 14), 48 atoms in the conventional cell
Cell: a = 5.400 Å, b = 16.489 Å, c = 7.719 Å, β = 91.88 °
Mo ×4 at 0.7469 0.6417 0.0142; neighbours 1 O at 1.65 Å, 5 F at 1.82–2.27 Å
Mo ×4 at 0.2687 0.6105 0.4012; neighbours 1 O at 1.65 Å, 5 F at 1.83–2.25 Å
O ×4 at 0.5619 0.6372 0.8406; neighbours 1 Mo at 1.65 Å
O ×4 at 0.1075 0.5751 0.5620; neighbours 1 Mo at 1.65 Å
F ×4 at 0.3003 0.7832 0.9657; neighbours 1 Mo at 1.83 Å
F ×4 at 0.2528 0.9754 0.7506; neighbours 1 Mo at 1.83 Å
F ×4 at 0.5810 0.9167 0.9782; neighbours 1 Mo at 1.83 Å
F ×4 at 0.9948 0.8492 0.7560; neighbours 2 Mo at 1.94–2.27 Å
F ×4 at 0.7936 0.7486 0.5361; neighbours 1 Mo at 1.83 Å
F ×4 at 0.7348 0.9625 0.5947; neighbours 1 Mo at 1.83 Å
F ×4 at 0.0452 0.8732 0.4164; neighbours 1 Mo at 1.82 Å
F ×4 at 0.4921 0.8402 0.6841; neighbours 2 Mo at 1.95–2.25 Å
Volume 85.9 Å³ per formula unit, formation energy -14.52 eV per formula unit

---

IrCl3
Space group C2/m (No. 12), 16 atoms in the conventional cell
Cell: a = 5.995 Å, b = 10.387 Å, c = 5.936 Å, β = 108.78 °
Ir ×4 at 0.5000 0.3334 0.5000; neighbours 6 Cl at 2.35 Å
Cl ×8 at 0.2479 0.3256 0.7309; neighbours 2 Ir at 2.35 Å
Cl ×4 at 0.7757 0.0000 0.2674; neighbours 2 Ir at 2.35 Å
Volume 87.5 Å³ per formula unit, formation energy -2.66 eV per formula unit